Relaxed crystal structures (computed, ±0.03 eV/atom)

### K2MgSm2Mo4O16
Space group P1 (No. 1), 25 atoms in the conventional cell
Cell: a = 7.336 Å, b = 7.663 Å, c = 7.718 Å, α = 114.66 °, β = 93.60 °, γ = 116.43 °
K ×1 at 0.6390 0.8052 0.8615; neighbours 10 O at 2.60–3.36 Å
K ×1 at 0.4435 0.2533 0.1512; neighbours 11 O at 2.69–3.32 Å
Sm ×1 at 0.9938 0.7521 0.2161; neighbours 8 O at 2.28–3.09 Å
Sm ×1 at 0.0153 0.2696 0.8132; neighbours 7 O at 2.21–2.50 Å
Mg ×1 at 0.3167 0.3829 0.5435; neighbours 5 O at 1.93–2.11 Å
Mo ×1 at 0.0637 0.7410 0.6860; neighbours 5 O at 1.76–2.07 Å
Mo ×1 at 0.9116 0.2514 0.3069; neighbours 5 O at 1.74–2.08 Å
Mo ×1 at 0.4756 0.7725 0.3276; neighbours 6 O at 1.77–2.44 Å
Mo ×1 at 0.5274 0.2199 0.6922; neighbours 6 O at 1.81–2.36 Å
O ×1 at 0.3418 0.9356 0.7719; neighbours 2 Mo at 1.77–2.36 Å, 2 K at 2.69–2.93 Å
O ×1 at 0.6397 0.0560 0.2269; neighbours 2 Mo at 1.74–2.44 Å, 2 K at 2.67–2.70 Å
O ×1 at 0.3836 0.5835 0.4208; neighbours 1 Mo at 1.77 Å, 1 Mg at 2.03 Å, 2 K at 2.76–3.08 Å
O ×1 at 0.6047 0.4079 0.5831; neighbours 1 Mo at 1.86 Å, 1 Mg at 2.03 Å, 2 K at 2.78–2.98 Å
O ×1 at 0.2482 0.6352 0.1067; neighbours 1 Mo at 1.84 Å, 2 Sm at 2.42–2.46 Å
O ×1 at 0.7436 0.3690 0.9196; neighbours 1 Mo at 1.81 Å, 2 Sm at 2.50 Å, 1 K at 2.98 Å
O ×1 at 0.9574 0.8921 0.6435; neighbours 1 Mo at 1.77 Å, 2 Sm at 2.44–3.09 Å, 1 K at 2.96 Å
O ×1 at 0.0706 0.1111 0.3301; neighbours 1 Mg at 1.93 Å, 1 Mo at 1.95 Å, 1 Sm at 2.28 Å, 1 K at 3.11 Å
O ×1 at 0.9437 0.5447 0.3813; neighbours 2 Mo at 1.97–2.04 Å, 1 Sm at 2.35 Å, 1 K at 3.19 Å
O ×1 at 0.0750 0.4545 0.6113; neighbours 2 Mo at 2.07 Å, 1 Mg at 2.11 Å, 1 Sm at 2.45 Å
O ×1 at 0.3278 0.9531 0.4364; neighbours 2 Mo at 1.96–2.07 Å, 1 Sm at 2.28 Å
O ×1 at 0.6824 0.0387 0.5710; neighbours 2 Mo at 1.92–2.13 Å, 1 Sm at 2.33 Å, 1 K at 3.36 Å
O ×1 at 0.0062 0.7575 0.9086; neighbours 1 Mo at 1.76 Å, 1 Sm at 2.40 Å, 2 K at 2.90–3.27 Å
O ×1 at 0.9719 0.2094 0.0674; neighbours 1 Mo at 1.86 Å, 1 Sm at 2.21 Å, 2 K at 2.60–3.32 Å
O ×1 at 0.6497 0.7006 0.2076; neighbours 1 Mo at 1.77 Å, 1 Sm at 2.37 Å, 2 K at 2.88–3.10 Å
O ×1 at 0.3332 0.3197 0.7693; neighbours 1 Mo at 1.91 Å, 1 Mg at 2.00 Å, 1 Sm at 2.26 Å, 2 K at 3.09–3.30 Å
Volume 336.2 Å³ per formula unit, formation energy -2.465 eV/atom

---

### BaPb4Zr5O15
Space group Cm (No. 8), 50 atoms in the conventional cell
Cell: a = 5.932 Å, b = 5.876 Å, c = 20.836 Å, β = 90.46 °
Ba ×2 at 0.4817 0.0000 0.9094; neighbours 12 O at 2.73–3.25 Å
Zr ×2 at 0.9822 0.0000 0.0056; neighbours 6 O at 2.05–2.20 Å
Zr ×2 at 0.9757 0.0000 0.2046; neighbours 6 O at 2.02–2.18 Å
Zr ×2 at 0.9751 0.0000 0.4038; neighbours 6 O at 2.02–2.18 Å
Zr ×2 at 0.9741 0.0000 0.6031; neighbours 6 O at 2.02–2.18 Å
Zr ×2 at 0.9802 0.0000 0.8040; neighbours 6 O at 2.00–2.17 Å
Pb ×2 at 0.4205 0.0000 0.1145; neighbours 9 O at 2.37–3.07 Å
Pb ×2 at 0.4192 0.0000 0.3137; neighbours 9 O at 2.36–3.08 Å
Pb ×2 at 0.4181 0.0000 0.5127; neighbours 9 O at 2.36–3.08 Å
Pb ×2 at 0.4144 0.0000 0.7112; neighbours 7 O at 2.34–3.02 Å
O ×2 at 0.0220 0.0000 0.1034; neighbours 2 Zr at 2.05–2.13 Å, 3 Pb at 2.37–3.01 Å
O ×2 at 0.0231 0.0000 0.3024; neighbours 2 Zr at 2.05–2.13 Å, 3 Pb at 2.36–3.01 Å
O ×2 at 0.0225 0.0000 0.5015; neighbours 2 Zr at 2.05–2.14 Å, 3 Pb at 2.36–3.01 Å
O ×2 at 0.0221 0.0000 0.7004; neighbours 2 Zr at 2.05–2.17 Å, 3 Pb at 2.34–3.02 Å
O ×2 at 0.9909 0.0000 0.9001; neighbours 2 Zr at 2.00–2.20 Å, 4 Ba at 2.92–3.03 Å
O ×4 at 0.2591 0.7648 0.1982; neighbours 2 Zr at 2.02–2.18 Å, 3 Pb at 2.43–3.07 Å
O ×4 at 0.2588 0.7648 0.3974; neighbours 2 Zr at 2.02–2.18 Å, 3 Pb at 2.43–3.08 Å
O ×4 at 0.2584 0.7653 0.5967; neighbours 2 Zr at 2.02–2.18 Å, 3 Pb at 2.43–3.08 Å
O ×4 at 0.2571 0.7639 0.7977; neighbours 2 Zr at 2.04–2.15 Å, 1 Pb at 2.46 Å, 2 Ba at 3.01–3.25 Å
O ×4 at 0.7442 0.2530 0.9971; neighbours 2 Zr at 2.06–2.13 Å, 2 Ba at 2.73–2.82 Å, 1 Pb at 3.03 Å
Volume 363.1 Å³ per formula unit, formation energy -2.878 eV/atom

---

### RbErW2O8
Space group P2_1/c (No. 14), 48 atoms in the conventional cell
Cell: a = 8.820 Å, b = 10.190 Å, c = 7.892 Å, β = 98.64 °
Rb ×4 at 0.5135 0.2145 0.5750; neighbours 10 O at 2.76–3.56 Å
Er ×4 at 0.0641 0.7736 0.5213; neighbours 8 O at 2.22–2.74 Å
W ×4 at 0.2267 0.0128 0.7867; neighbours 6 O at 1.73–2.41 Å
W ×4 at 0.1655 0.4856 0.6781; neighbours 6 O at 1.72–2.66 Å
O ×4 at 0.0091 0.3899 0.7543; neighbours 2 W at 1.86–2.41 Å, 2 Er at 2.30–2.74 Å
O ×4 at 0.4008 0.0894 0.8486; neighbours 1 W at 1.73 Å, 2 Rb at 2.76–2.81 Å
O ×4 at 0.1341 0.1186 0.6200; neighbours 1 W at 1.80 Å, 1 Er at 2.22 Å, 1 Rb at 3.55 Å
O ×4 at 0.7257 0.3747 0.8382; neighbours 1 W at 1.80 Å, 1 Er at 2.26 Å, 2 Rb at 2.98–3.05 Å
O ×4 at 0.3320 0.4081 0.7663; neighbours 1 W at 1.72 Å, 3 Rb at 2.98–3.56 Å
O ×4 at 0.2296 0.6011 0.4999; neighbours 2 W at 1.98–2.04 Å, 1 Er at 2.31 Å, 1 Rb at 3.07 Å
O ×4 at 0.1569 0.6374 0.7958; neighbours 1 W at 1.81 Å, 2 Er at 2.26–2.60 Å, 1 Rb at 3.04 Å
O ×4 at 0.0950 0.1031 0.9530; neighbours 3 W at 2.01–2.66 Å, 1 Er at 2.26 Å
Volume 175.3 Å³ per formula unit, formation energy -2.719 eV/atom

---

### Sc2CI3
Space group P-1 (No. 2), 48 atoms in the conventional cell
Cell: a = 10.724 Å, b = 10.728 Å, c = 13.894 Å, α = 73.06 °, β = 87.64 °, γ = 60.82 °
Sc ×2 at 0.4356 0.4014 0.3981; neighbours 3 C at 2.14–2.41 Å, 4 I at 2.89–3.14 Å
Sc ×2 at 0.0706 0.6454 0.3395; neighbours 2 C at 2.20–2.21 Å, 5 I at 2.88–3.64 Å
Sc ×2 at 0.3377 0.5269 0.1614; neighbours 2 C at 2.20–2.21 Å, 5 I at 2.77–3.85 Å
Sc ×2 at 0.1947 0.9130 0.1069; neighbours 3 C at 2.32–2.36 Å, 4 I at 2.89–3.32 Å
Sc ×2 at 0.8450 0.1657 0.1225; neighbours 1 C at 2.03 Å, 5 I at 2.87–3.09 Å
Sc ×2 at 0.7032 0.5183 0.3774; neighbours 1 C at 2.05 Å, 5 I at 2.88–3.07 Å
Sc ×2 at 0.3384 0.7202 0.3959; neighbours 3 C at 2.31–2.34 Å, 4 I at 2.87–3.37 Å
Sc ×2 at 0.9840 0.8027 0.1012; neighbours 3 C at 2.14–2.37 Å, 4 I at 2.88–3.33 Å
C ×2 at 0.1685 0.7140 0.2072; neighbours 1 C at 1.47 Å, 4 Sc at 2.14–2.32 Å
C ×2 at 0.0416 0.9558 0.9696; neighbours 1 C at 1.41 Å, 5 Sc at 2.03–2.37 Å
C ×2 at 0.2819 0.6121 0.2932; neighbours 1 C at 1.47 Å, 4 Sc at 2.14–2.34 Å
C ×2 at 0.5532 0.5032 0.4690; neighbours 1 C at 1.42 Å, 5 Sc at 2.05–2.41 Å
I ×2 at 0.1429 0.5692 0.9988; neighbours 3 Sc at 2.91–2.99 Å
I ×2 at 0.4265 0.7121 0.0034; neighbours 4 Sc at 2.94–3.85 Å
I ×2 at 0.2759 0.1338 0.0047; neighbours 2 Sc at 2.88 Å
I ×2 at 0.3615 0.9096 0.4954; neighbours 2 Sc at 2.87–2.89 Å
I ×2 at 0.0723 0.7780 0.4970; neighbours 3 Sc at 2.93–2.99 Å
I ×2 at 0.2090 0.3520 0.5025; neighbours 4 Sc at 2.89–3.64 Å
I ×2 at 0.7949 0.9337 0.2527; neighbours 3 Sc at 2.89–3.02 Å
I ×2 at 0.4979 0.8071 0.2409; neighbours 3 Sc at 2.88–3.32 Å
I ×2 at 0.9400 0.5231 0.2465; neighbours 3 Sc at 2.88–3.33 Å
I ×2 at 0.6543 0.3742 0.2453; neighbours 4 Sc at 2.92–3.09 Å
I ×2 at 0.0915 0.0714 0.2579; neighbours 3 Sc at 2.87–3.37 Å
I ×2 at 0.3713 0.2465 0.2619; neighbours 2 Sc at 2.77–3.14 Å
Volume 165.6 Å³ per formula unit, formation energy -1.207 eV/atom